## Crystal structures (computed, machine-learned potential, ±1.2 kcal/mol per atom)

C5H9NO5
Space group P2_1/c (No. 14), 80 atoms in the conventional cell
Cell: a = 7.325 Å, b = 7.980 Å, c = 13.178 Å, β = 119.05 °
H ×4 at 0.0765 0.9082 0.1740
H ×4 at 0.8827 0.8614 0.4334
H ×4 at 0.1389 0.7671 0.7717
H ×4 at 0.0309 0.1505 0.0189
H ×4 at 0.6109 0.0456 0.2762
H ×4 at 0.3878 0.3619 0.4445
H ×4 at 0.7549 0.5979 0.1372
H ×4 at 0.5015 0.9781 0.6008
H ×4 at 0.5419 0.8469 0.8585
C ×4 at 0.8536 0.2838 0.3031
C ×4 at 0.0046 0.7833 0.4983
C ×4 at 0.6864 0.3083 0.4999
C ×4 at 0.4797 0.6582 0.2648
C ×4 at 0.3941 0.1293 0.3687
N ×4 at 0.5169 0.7348 0.5495
O ×4 at 0.1910 0.6784 0.9931
O ×4 at 0.6493 0.6728 0.2453
O ×4 at 0.6477 0.3034 0.2809
O ×4 at 0.0308 0.8310 0.6061
O ×4 at 0.2450 0.5534 0.4594
Volume 168.4 Å³ per formula unit, formation energy -258 kcal/mol

---

C2H6N3O3
Space group P2_1/c (No. 14), 56 atoms in the conventional cell
Cell: a = 3.556 Å, b = 17.307 Å, c = 7.791 Å, β = 107.57 °
H ×4 at 0.7840 0.6695 0.0259
H ×4 at 0.4126 0.6507 0.8253
H ×4 at 0.9420 0.7818 0.1248
H ×4 at 0.4227 0.9029 0.7680
H ×4 at 0.6962 0.9855 0.8667
H ×4 at 0.0046 0.5472 0.8682
C ×4 at 0.5139 0.7646 0.8867
C ×4 at 0.8135 0.8889 0.0166
N ×4 at 0.5834 0.6891 0.9133
N ×4 at 0.7457 0.8107 0.0217
N ×4 at 0.6175 0.9294 0.8733
O ×4 at 0.2621 0.7916 0.7532
O ×4 at 0.0646 0.9178 0.1500
O ×4 at 0.9424 0.5403 0.9808
Volume 114.3 Å³ per formula unit, formation energy -185 kcal/mol

---

CH5N5O6
Space group P2_1/c (No. 14), 136 atoms in the conventional cell
Cell: a = 7.899 Å, b = 11.684 Å, c = 14.161 Å, β = 108.24 °
H ×4 at 0.3062 0.8289 0.9459
H ×4 at 0.3247 0.9214 0.0381
H ×4 at 0.3437 0.7828 0.0631
H ×4 at 0.0542 0.7539 0.9771
H ×4 at 0.0309 0.8887 0.9416
H ×4 at 0.9596 0.3633 0.3811
H ×4 at 0.0261 0.3221 0.2827
H ×4 at 0.9042 0.4390 0.2754
H ×4 at 0.2584 0.4082 0.3974
H ×4 at 0.1875 0.4958 0.3039
C ×4 at 0.5458 0.6853 0.2952
C ×4 at 0.2441 0.4682 0.0059
N ×4 at 0.2783 0.8419 0.0113
N ×4 at 0.0913 0.8356 0.9993
N ×4 at 0.0028 0.3903 0.3226
N ×4 at 0.1565 0.4619 0.3627
N ×4 at 0.6627 0.7310 0.2448
N ×4 at 0.3779 0.7356 0.2762
N ×4 at 0.6065 0.5945 0.3595
N ×4 at 0.1639 0.5111 0.9127
N ×4 at 0.2644 0.5225 0.0948
N ×4 at 0.3284 0.3569 0.0114
O ×4 at 0.8204 0.7429 0.2919
O ×4 at 0.5987 0.7567 0.1567
O ×4 at 0.3479 0.8234 0.2255
O ×4 at 0.2656 0.6930 0.3099
O ×4 at 0.5185 0.5593 0.4127
O ×4 at 0.7496 0.5488 0.3626
O ×4 at 0.1790 0.4528 0.8416
O ×4 at 0.0796 0.6022 0.8996
O ×4 at 0.2099 0.6218 0.0964
O ×4 at 0.3385 0.4669 0.1716
O ×4 at 0.2315 0.2729 0.9938
O ×4 at 0.4912 0.3539 0.0345
Volume 155.2 Å³ per formula unit, formation energy -51 kcal/mol

---

CH4N6O2
Space group P2_1/c (No. 14), 52 atoms in the conventional cell
Cell: a = 4.759 Å, b = 13.773 Å, c = 7.998 Å, β = 98.71 °
H ×4 at 0.6698 0.1716 0.6979
H ×4 at 0.0282 0.6294 0.6995
H ×4 at 0.0606 0.6392 0.9084
H ×4 at 0.2420 0.5525 0.8225
C ×4 at 0.5307 0.8664 0.7441
N ×4 at 0.6573 0.4128 0.6557
N ×4 at 0.8304 0.8461 0.5827
N ×4 at 0.5598 0.7710 0.7347
N ×4 at 0.1679 0.6227 0.8090
N ×4 at 0.6914 0.9156 0.6525
N ×4 at 0.7511 0.7599 0.6311
O ×4 at 0.6759 0.5015 0.6651
O ×4 at 0.7855 0.3611 0.5688
Volume 129.5 Å³ per formula unit, formation energy 3 kcal/mol

---

C2H9N9O6
Space group P-1 (No. 2), 52 atoms in the conventional cell
Cell: a = 7.923 Å, b = 8.210 Å, c = 8.373 Å, α = 105.46 °, β = 95.86 °, γ = 110.70 °
H ×2 at 0.4067 0.8505 0.9818
H ×2 at 0.4912 0.3466 0.5945
H ×2 at 0.7512 0.9989 0.8587
H ×2 at 0.1471 0.6218 0.0380
H ×2 at 0.7340 0.6987 0.8205
H ×2 at 0.1070 0.6292 0.8444
H ×2 at 0.5572 0.2961 0.7604
H ×2 at 0.2920 0.3801 0.7865
H ×2 at 0.8214 0.9943 0.0497
C ×2 at 0.0741 0.7869 0.5021
C ×2 at 0.4830 0.6429 0.8777
N ×2 at 0.3706 0.7125 0.9522
N ×2 at 0.6547 0.7533 0.8851
N ×2 at 0.4270 0.4628 0.8036
N ×2 at 0.5481 0.3997 0.7208
N ×2 at 0.1835 0.5945 0.9241
N ×2 at 0.7108 0.9446 0.9514
N ×2 at 0.9427 0.7790 0.5967
N ×2 at 0.0710 0.8168 0.3488
N ×2 at 0.2441 0.7818 0.5810
O ×2 at 0.2455 0.6297 0.5656
O ×2 at 0.9826 0.7658 0.7409
O ×2 at 0.7953 0.7858 0.5444
O ×2 at 0.9387 0.8362 0.2762
O ×2 at 0.2101 0.8234 0.2880
O ×2 at 0.3727 0.9285 0.6579
Volume 239.6 Å³ per formula unit, formation energy -20 kcal/mol

---

CH6N4O
Space group P2_1/c (No. 14), 48 atoms in the conventional cell
Cell: a = 3.588 Å, b = 8.749 Å, c = 12.418 Å, β = 106.25 °
H ×4 at 0.2719 0.4638 0.6694
H ×4 at 0.6907 0.5504 0.7110
H ×4 at 0.7409 0.2936 0.7681
H ×4 at 0.9576 0.1250 0.4523
H ×4 at 0.5481 0.1277 0.9817
H ×4 at 0.5023 0.0775 0.4044
C ×4 at 0.7414 0.2778 0.1126
N ×4 at 0.2658 0.8314 0.8103
N ×4 at 0.4617 0.9711 0.8443
N ×4 at 0.5993 0.2391 0.0031
N ×4 at 0.3132 0.6687 0.0795
O ×4 at 0.8793 0.0938 0.6430
Volume 93.6 Å³ per formula unit, formation energy -53 kcal/mol